## Polymorphs of MgLa4Ti3O12 (calculated, machine-learned potential, ±3 kcal/mol)

1) R-3, 246.7 Å³ per formula unit, energy above the lowest 43.4 kcal/mol
   La: 12 O at 2.42–3.25 Å
   Mg: 6 O at 2.05 Å
   Ti: 6 O at 1.96–2.09 Å
   O: 0 to 1 Mg at 2.05 Å, 1 to 2 Ti at 1.96–2.09 Å, 4 La at 2.42–3.25 Å
2) P-1, 245.3 Å³ per formula unit, energy above the lowest 0.0 kcal/mol
   La: 11 O at 2.41–3.36 Å
   Mg: 6 O at 2.05–2.10 Å
   Ti: 6 O at 1.96–2.07 Å
   O: 1 to 2 Ti at 1.96–2.07 Å, 3 to 4 La at 2.41–3.36 Å, 0 to 1 Mg at 2.05–2.10 Å


## Polymorphs of Na2MgLa2Ti2O8 (±7 meV/atom)

A) I4/mmm, 201.7 Å³ per formula unit, relative energy 0 meV/atom
   Na: 9 O at 2.26–2.92 Å
   La: 8 O at 2.54–2.62 Å
   Mg: 4 O at 1.94 Å
   Ti: 5 O at 1.73–1.99 Å
   O: 0 to 2 Mg at 1.94 Å, 0 to 4 La at 2.54–2.62 Å, 0 to 2 Ti at 1.73–1.99 Å, 0 to 5 Na at 2.26–2.92 Å

B) Pm, 187.5 Å³ per formula unit, relative energy 8 meV/atom
   Na: 5 to 7 O at 2.05–2.92 Å
   La: 9 O at 2.29–2.98 Å
   Mg: 4 O at 2.03–2.11 Å
   Ti: 6 O at 1.98–2.26 Å
   O: 1 to 2 Ti at 1.98–2.26 Å, 0 to 5 La at 2.29–2.98 Å, 0 to 2 Mg at 2.03–2.11 Å, 0 to 4 Na at 2.05–2.92 Å


## Polymorphs of MgLa4Ti4O10

1) Cm, 261.3 Å³ per formula unit, relative energy 0 meV/atom
   La: 9 to 10 O at 2.37–3.39 Å
   Mg: 2 O at 1.90–2.05 Å
   Ti: 3 to 6 O at 1.99–2.23 Å, 0 to 1 Ti at 2.87 Å
   O: 1 to 2 Ti at 1.99–2.23 Å, 2 to 4 La at 2.37–3.39 Å, 0 to 1 Mg at 1.90–2.05 Å

2) P1, 258.7 Å³ per formula unit, relative energy 75 meV/atom
   La: 8 to 9 O at 2.34–3.38 Å
   Mg: 4 O at 1.97–2.00 Å
   Ti: 4 to 6 O at 1.97–2.18 Å
   O: 0 to 1 Mg at 1.97–2.00 Å, 2 Ti at 1.97–2.18 Å, 2 to 4 La at 2.34–3.38 Å

3) P1, 259.8 Å³ per formula unit, relative energy 22 meV/atom
   La: 7 to 9 O at 2.31–3.36 Å
   Mg: 4 O at 1.93–2.08 Å
   Ti: 4 to 6 O at 1.89–2.66 Å, 0 to 1 Ti at 2.76 Å
   O: 1 to 2 Ti at 1.89–2.66 Å, 2 to 4 La at 2.31–3.36 Å, 0 to 1 Mg at 1.93–2.08 Å


## Crystal structures (±5 kJ/mol per atom)

### Mg14LaTi
Space group P-6m2 (No. 187), 16 atoms in the conventional cell
Cell: a = 6.531 Å, c = 10.215 Å
La ×1 at 0.0000 0.0000 0.5000
Mg ×3 at 0.9960 0.4980 0.0000
Mg ×3 at 0.0165 0.5082 0.5000
Mg ×6 at 0.1657 0.8343 0.2371
Mg ×2 at 0.6667 0.3333 0.2612
Ti ×1 at 0.0000 0.0000 0.0000
Volume 377.3 Å³ per formula unit, formation energy 101 kJ/mol
Same arrangement of atoms: LiMg14Nb, NaCaMg14, NaMg14Ga, Mg14VSn

---

### MgFe12O12F12
Space group Pm (No. 6), 37 atoms in the conventional cell
Cell: a = 9.446 Å, b = 3.039 Å, c = 14.124 Å, β = 93.24 °
Mg ×1 at 0.4623 0.5000 0.8225
Fe ×1 at 0.9804 0.5000 0.0187
Fe ×1 at 0.0345 0.5000 0.3249
Fe ×1 at 0.0109 0.5000 0.6621
Fe ×1 at 0.2286 0.0000 0.1623
Fe ×1 at 0.2597 0.0000 0.4851
Fe ×1 at 0.2059 0.0000 0.8755
Fe ×1 at 0.4975 0.5000 0.3427
Fe ×1 at 0.5016 0.5000 0.0070
Fe ×1 at 0.5691 0.5000 0.6281
Fe ×1 at 0.7413 0.0000 0.1576
Fe ×1 at 0.7597 0.0000 0.4714
Fe ×1 at 0.7365 0.0000 0.8274
O ×1 at 0.1074 0.0000 0.2664
O ×1 at 0.0540 0.0000 0.9442
O ×1 at 0.1514 0.5000 0.1019
O ×1 at 0.1642 0.5000 0.4361
O ×1 at 0.3190 0.5000 0.9183
O ×1 at 0.4146 0.0000 0.4027
O ×1 at 0.5597 0.0000 0.9204
O ×1 at 0.6387 0.0000 0.5769
O ×1 at 0.6427 0.5000 0.1037
O ×1 at 0.6746 0.5000 0.4151
O ×1 at 0.6342 0.5000 0.7536
O ×1 at 0.8893 0.0000 0.0782
F ×1 at 0.1285 0.0000 0.6014
F ×1 at 0.1345 0.5000 0.7809
F ×1 at 0.3521 0.5000 0.2331
F ×1 at 0.3741 0.5000 0.5728
F ×1 at 0.4005 0.0000 0.0762
F ×1 at 0.3755 0.0000 0.7576
F ×1 at 0.5903 0.0000 0.2638
F ×1 at 0.8437 0.5000 0.2422
F ×1 at 0.8236 0.5000 0.9042
F ×1 at 0.8761 0.5000 0.5473
F ×1 at 0.9248 0.0000 0.3931
F ×1 at 0.8955 0.0000 0.7257
Volume 404.7 Å³ per formula unit, formation energy -7562 kJ/mol

---

### CsI3
Space group Pnma (No. 62), 16 atoms in the conventional cell
Cell: a = 10.892 Å, b = 6.662 Å, c = 9.989 Å
Cs ×4 at 0.8289 0.2500 0.9675
I ×4 at 0.1634 0.2500 0.8555
I ×4 at 0.3770 0.2500 0.0474
I ×4 at 0.5726 0.2500 0.2377
Volume 181.2 Å³ per formula unit, formation energy -364 kJ/mol